## Polymorphs of CrGe2O6 (computed, from a machine-learned potential, ±1.4 kcal/mol)

A) P-1, 108.8 Å³ per formula unit, relative energy 0.0 kcal/mol; a = 5.488 Å, b = 6.407 Å, c = 6.657 Å, α = 83.1 °, β = 74.4 °, γ = 75.2 °
   Cr: 6 O at 1.76–2.06 Å
   Ge: 4 O at 1.71–1.79 Å
   O: 1 to 2 Ge at 1.71–1.79 Å, 0 to 2 Cr at 1.76–2.06 Å
B) P2_1/c, 108.3 Å³ per formula unit, relative energy 1.1 kcal/mol; a = 9.360 Å, b = 8.712 Å, c = 5.439 Å, β = 102.4 °
   Cr: 6 O at 1.77–2.08 Å
   Ge: 4 O at 1.71–1.81 Å
   O: 1 to 2 Ge at 1.71–1.81 Å, 0 to 2 Cr at 1.77–2.08 Å


## ACr6Ge6, A = Tb, Dy, Ho and Er, space group P6/mmm (No. 191) (±0.05 eV/atom)

TbCr6Ge6: a 5.128 Å; c 8.270 Å; volume per formula unit 188.4 Å³; energy of formation -0.230 eV/atom. DyCr6Ge6: a 5.124 Å; c 8.265 Å; volume per formula unit 187.9 Å³; energy of formation -0.234 eV/atom. HoCr6Ge6: a 5.118 Å; c 8.261 Å; volume per formula unit 187.4 Å³; energy of formation -0.236 eV/atom. ErCr6Ge6: a 5.113 Å; c 8.256 Å; volume per formula unit 187.0 Å³; energy of formation -0.237 eV/atom.


## Polymorphs of ZnCrGe2O6 (±7 meV/atom)

a) P2_1/c, 116.5 Å³ per formula unit, relative energy 9 meV/atom; a = 9.812 Å, b = 8.998 Å, c = 5.493 Å, β = 106.0 °
   Zn: 5 O at 2.00–2.27 Å
   Cr: 6 O at 2.02–2.35 Å
   Ge: 4 O at 1.71–1.79 Å
   O: 1 to 2 Ge at 1.71–1.79 Å, 0 to 1 Zn at 2.00–2.27 Å, 0 to 2 Cr at 2.02–2.35 Å

b) P-1, 115.7 Å³ per formula unit, relative energy 0 meV/atom; a = 5.183 Å, b = 6.569 Å, c = 7.028 Å, α = 87.1 °, β = 78.3 °, γ = 81.0 °
   Zn: 5 O at 1.93–2.30 Å
   Cr: 6 O at 2.02–2.41 Å
   Ge: 4 O at 1.70–1.80 Å
   O: 1 to 2 Ge at 1.70–1.80 Å, 0 to 1 Zn at 1.93–2.30 Å, 0 to 2 Cr at 2.02–2.41 Å

c) C2/c, 111.3 Å³ per formula unit, relative energy 5 meV/atom; a = 9.683 Å, b = 8.889 Å, c = 5.228 Å, β = 98.2 °
   Zn: 6 O at 2.06–2.22 Å
   Cr: 6 O at 2.04–2.30 Å
   Ge: 4 O at 1.71–1.80 Å
   O: 1 to 2 Ge at 1.71–1.80 Å, 1 Zn at 2.06–2.22 Å, 0 to 2 Cr at 2.04–2.30 Å


## Crystal structures (±0.07 eV/atom)

NpCr2Ge2
Space group I4/mmm (No. 139), 10 atoms in the conventional cell
Cell: a = 3.968 Å, c = 10.984 Å
Np ×2 at 0.5000 0.5000 0.5000; neighbours 8 Ge at 3.07 Å, 8 Cr at 3.39 Å, 4 Np at 3.97 Å
Cr ×4 at 0.5000 0.0000 0.2500; neighbours 4 Ge at 2.48 Å, 4 Cr at 2.81 Å, 4 Np at 3.39 Å
Ge ×4 at 0.0000 0.0000 0.3858; neighbours 4 Cr at 2.48 Å, 1 Ge at 2.51 Å, 4 Np at 3.07 Å
Volume 86.5 Å³ per formula unit, formation energy −0.258 eV/atom

Cr2Ge3O12
Space group I4_1cd (No. 110), 136 atoms in the conventional cell
Cell: a = 11.723 Å, c = 11.743 Å
Cr ×16 at 0.2416 0.0032 0.2436; neighbours 6 O at 1.76–1.91 Å
Ge ×16 at 0.8750 0.2456 0.2456; neighbours 4 O at 1.72–1.79 Å
Ge ×8 at 0.5000 0.5000 0.3867; neighbours 4 O at 1.73–1.79 Å
O ×16 at 0.8026 0.4662 0.3916; neighbours 1 Ge at 1.72 Å, 1 Cr at 1.91 Å
O ×16 at 0.7118 0.8603 0.1973; neighbours 1 Cr at 1.78 Å, 1 Ge at 1.78 Å
O ×16 at 0.1109 0.4428 0.2147; neighbours 1 Ge at 1.73 Å, 1 Cr at 1.90 Å
O ×16 at 0.6948 0.4593 0.6081; neighbours 1 Cr at 1.76 Å, 1 Ge at 1.79 Å
O ×16 at 0.8569 0.7142 0.0537; neighbours 1 Ge at 1.73 Å, 1 Cr at 1.88 Å
O ×16 at 0.6063 0.5502 0.7896; neighbours 1 Cr at 1.76 Å, 1 Ge at 1.79 Å
Volume 201.7 Å³ per formula unit, formation energy −1.338 eV/atom

CrGe2O6
Space group P-1 (No. 2), 18 atoms in the conventional cell
Cell: a = 5.488 Å, b = 6.407 Å, c = 6.657 Å, α = 83.10 °, β = 74.37 °, γ = 75.19 °
Cr ×2 at 0.2611 0.0911 0.9061; neighbours 6 O at 1.76–2.06 Å
Ge ×2 at 0.2373 0.6231 0.7867; neighbours 4 O at 1.71–1.77 Å
Ge ×2 at 0.2609 0.2044 0.3963; neighbours 4 O at 1.72–1.79 Å
O ×2 at 0.5569 0.6030 0.6548; neighbours 2 Ge at 1.72 Å
O ×2 at 0.9506 0.3451 0.3875; neighbours 2 Ge at 1.71 Å
O ×2 at 0.7588 0.9347 0.3652; neighbours 1 Ge at 1.72 Å, 1 Cr at 1.87 Å
O ×2 at 0.7468 0.6348 0.0812; neighbours 1 Cr at 1.76 Å, 1 Ge at 1.77 Å
O ×2 at 0.1294 0.8227 0.9717; neighbours 1 Ge at 1.76 Å, 2 Cr at 1.99–2.03 Å
O ×2 at 0.3840 0.0366 0.1777; neighbours 1 Ge at 1.79 Å, 2 Cr at 1.87–2.06 Å
Volume 108.8 Å³ per formula unit, formation energy −1.869 eV/atom

SmCrGeO5
Space group Pbam (No. 55), 32 atoms in the conventional cell
Cell: a = 7.420 Å, b = 8.467 Å, c = 5.712 Å
Sm ×4 at 0.3557 0.8256 0.5000; neighbours 8 O at 2.31–2.52 Å
Cr ×4 at 0.0000 0.0000 0.2458; neighbours 6 O at 1.96–1.99 Å
Ge ×4 at 0.1142 0.6427 0.0000; neighbours 5 O at 1.75–1.90 Å
O ×8 at 0.1029 0.7825 0.2437; neighbours 1 Ge at 1.83 Å, 1 Cr at 1.99 Å, 2 Sm at 2.41–2.52 Å
O ×4 at 0.3365 0.5746 0.0000; neighbours 1 Ge at 1.75 Å, 2 Cr at 1.96 Å
O ×4 at 0.3339 0.5531 0.5000; neighbours 2 Cr at 1.96 Å, 2 Sm at 2.31–2.39 Å
O ×4 at 0.0000 0.5000 0.2094; neighbours 2 Ge at 1.90 Å, 2 Sm at 2.47 Å
Volume 89.7 Å³ per formula unit, formation energy −2.770 eV/atom

TbCrGeO5
Space group Pbam (No. 55), 32 atoms in the conventional cell
Cell: a = 7.349 Å, b = 8.415 Å, c = 5.687 Å
Tb ×4 at 0.8563 0.3260 0.0000; neighbours 8 O at 2.29–2.50 Å
Cr ×4 at 0.5000 0.5000 0.7476; neighbours 6 O at 1.95–1.99 Å
Ge ×4 at 0.6144 0.1436 0.5000; neighbours 5 O at 1.74–1.90 Å
O ×8 at 0.6049 0.2826 0.7467; neighbours 1 Ge at 1.83 Å, 1 Cr at 1.99 Å, 2 Tb at 2.37–2.50 Å
O ×4 at 0.8381 0.0759 0.5000; neighbours 1 Ge at 1.74 Å, 2 Cr at 1.95 Å
O ×4 at 0.8310 0.0546 0.0000; neighbours 2 Cr at 1.95 Å, 2 Tb at 2.29–2.37 Å
O ×4 at 0.5000 0.0000 0.7113; neighbours 2 Ge at 1.90 Å, 2 Tb at 2.44 Å
Volume 87.9 Å³ per formula unit, formation energy −2.786 eV/atom

ZnCrGe2O6
Space group P2_1/c (No. 14), 40 atoms in the conventional cell
Cell: a = 9.812 Å, b = 8.998 Å, c = 5.493 Å, β = 106.03 °
Zn ×4 at 0.2441 0.5033 0.9592; neighbours 5 O at 2.00–2.27 Å
Cr ×4 at 0.2486 0.3435 0.4666; neighbours 6 O at 2.02–2.35 Å
Ge ×4 at 0.0612 0.6644 0.3111; neighbours 4 O at 1.72–1.79 Å
Ge ×4 at 0.4492 0.6607 0.7660; neighbours 4 O at 1.71–1.78 Å
O ×4 at 0.3769 0.7136 0.0173; neighbours 2 Ge at 1.76–1.78 Å, 1 Zn at 2.27 Å
O ×4 at 0.1145 0.6826 0.6496; neighbours 2 Ge at 1.79 Å
O ×4 at 0.3705 0.0109 0.2142; neighbours 1 Ge at 1.71 Å, 1 Cr at 2.02 Å, 1 Zn at 2.07 Å
O ×4 at 0.1444 0.9889 0.7313; neighbours 1 Ge at 1.72 Å, 1 Zn at 2.00 Å, 1 Cr at 2.06 Å
O ×4 at 0.8773 0.6672 0.2274; neighbours 1 Ge at 1.73 Å, 1 Zn at 2.04 Å, 2 Cr at 2.11–2.35 Å
O ×4 at 0.6315 0.6667 0.8361; neighbours 1 Ge at 1.72 Å, 1 Zn at 2.08 Å, 2 Cr at 2.09–2.29 Å
Volume 116.5 Å³ per formula unit, formation energy −1.912 eV/atom

CrRu2Ge
Space group Fm-3m (No. 225), 16 atoms in the conventional cell
Cell: a = 5.954 Å
Cr ×4 at 0.0000 0.0000 0.0000; neighbours 8 Ru at 2.58 Å, 6 Ge at 2.98 Å
Ge ×4 at 0.5000 0.0000 0.0000; neighbours 8 Ru at 2.58 Å, 6 Cr at 2.98 Å
Ru ×8 at 0.7500 0.2500 0.2500; neighbours 4 Cr at 2.58 Å, 4 Ge at 2.58 Å, 6 Ru at 2.98 Å
Volume 52.8 Å³ per formula unit, formation energy −0.249 eV/atom

SmCrGe3
Space group P6_3/mmc (No. 194), 10 atoms in the conventional cell
Cell: a = 6.066 Å, c = 5.661 Å
Sm ×2 at 0.3333 0.6667 0.7500; neighbours 12 Ge at 3.05–3.19 Å, 6 Cr at 3.78 Å, 6 Sm at 4.50 Å
Cr ×2 at 0.0000 0.0000 0.0000; neighbours 6 Ge at 2.48 Å, 2 Cr at 2.83 Å, 6 Sm at 3.78 Å
Ge ×6 at 0.3870 0.1935 0.7500; neighbours 2 Cr at 2.48 Å, 2 Ge at 2.54 Å, 4 Sm at 3.05–3.19 Å
Volume 90.2 Å³ per formula unit, formation energy −0.474 eV/atom


## Polymorphs of Cu3Ge (±0.6 kcal/mol)

A) Pmmn, 49.6 Å³ per formula unit, energy above the lowest 0.0 kcal/mol; a = 4.172 Å, b = 5.251 Å, c = 4.532 Å; origin choice 2
   Cu (0.250, 0.750, 0.162): 8 Cu at 2.59–2.63 Å, 4 Ge at 2.59–2.63 Å
   Cu (0.750, 0.499, 0.335): 4 Ge at 2.56–2.67 Å, 8 Cu at 2.56–2.64 Å
   Ge (0.750, 0.750, 0.823): 12 Cu at 2.56–2.67 Å

B) P6_3/mmc, 49.7 Å³ per formula unit, energy above the lowest 0.5 kcal/mol; a = 5.244 Å, c = 4.175 Å
   Cu (0.331, 0.165, 0.750): 8 Cu at 2.57–2.64 Å, 4 Ge at 2.59–2.62 Å
   Ge (0.667, 0.333, 0.250): 12 Cu at 2.59–2.62 Å

C) P-6m2, 52.0 Å³ per formula unit, energy above the lowest 17.2 kcal/mol; a = 2.712 Å, c = 8.171 Å
   Cu (0.000, 0.000, 0.000): 12 Cu at 2.54–2.71 Å
   Cu (0.667, 0.333, 0.245): 9 Cu at 2.54–2.71 Å, 3 Ge at 2.61 Å
   Ge (0.000, 0.000, 0.500): 6 Cu at 2.61 Å, 6 Ge at 2.71 Å


## E2CuGe6, E = La, Ce, Pr, Nd, Sm, Tb, Dy, Ho and Tm, space group Cm (No. 8) (±5 kJ/mol per atom)

- La2CuGe6: a 21.835 Å, b 4.066 Å, c 4.298 Å, β 90.8 °, E–Ge distance 3.11 Å, formation energy -448 kJ/mol
- Ce2CuGe6: a 21.478 Å, b 4.038 Å, c 4.230 Å, β 90.5 °, E–Ge distance 3.05 Å, formation energy -459 kJ/mol
- Pr2CuGe6: a 21.560 Å, b 4.032 Å, c 4.210 Å, β 90.5 °, E–Ge distance 3.05 Å, formation energy -456 kJ/mol
- Nd2CuGe6: a 21.471 Å, b 4.019 Å, c 4.195 Å, β 90.5 °, E–Ge distance 3.03 Å, formation energy -453 kJ/mol
- Sm2CuGe6: a 21.324 Å, b 4.001 Å, c 4.166 Å, β 90.5 °, E–Ge distance 3.00 Å, formation energy -439 kJ/mol
- Tb2CuGe6: a 21.128 Å, b 3.971 Å, c 4.123 Å, β 90.4 °, E–Ge distance 2.96 Å, formation energy -420 kJ/mol
- Dy2CuGe6: a 21.096 Å, b 3.963 Å, c 4.119 Å, β 90.5 °, E–Ge distance 2.95 Å, formation energy -413 kJ/mol
- Ho2CuGe6: a 21.041 Å, b 3.957 Å, c 4.109 Å, β 90.5 °, E–Ge distance 2.94 Å, formation energy -408 kJ/mol
- Tm2CuGe6: a 20.958 Å, b 3.940 Å, c 4.089 Å, β 90.5 °, E–Ge distance 2.92 Å, formation energy -381 kJ/mol


## Polymorphs of CuGe3 (±0.6 kcal/mol)

1) Cm, 68.7 Å³ per formula unit, relative energy 3.2 kcal/mol; a = 4.972 Å, b = 10.768 Å, c = 3.272 Å, β = 128.4 °
   Cu (0.631, 0.500, 0.990): 6 Ge at 2.46–2.67 Å, 2 Cu at 3.27 Å
   Ge (0.362, 0.793, 0.499): 1 Cu at 2.59 Å, 5 Ge at 2.62–2.76 Å
   Ge (0.645, 0.000, 0.012): 4 Cu at 2.46–2.67 Å, 2 Ge at 2.62 Å
2) P6_3/mmc, 67.1 Å³ per formula unit, relative energy 11.4 kcal/mol; a = 5.772 Å, c = 4.649 Å
   Cu (0.333, 0.667, 0.750): 12 Ge at 2.83–2.89 Å
   Ge (0.172, 0.828, 0.250): 2 Ge at 2.79 Å, 4 Cu at 2.83–2.89 Å
3) C2/m, 69.3 Å³ per formula unit, relative energy 0.0 kcal/mol; a = 6.769 Å, b = 3.857 Å, c = 10.620 Å, β = 90.5 °
   Cu (0.168, 0.500, 0.169): 7 Ge at 2.45–2.60 Å
   Ge (0.165, 0.500, 0.925): 4 Cu at 2.45–2.60 Å, 3 Ge at 2.75 Å
   Ge (0.333, 0.000, 0.432): 6 Ge at 2.66–2.73 Å
   Ge (0.001, 0.000, 0.285): 3 Cu at 2.56 Å, 3 Ge at 2.72 Å


## Polymorphs of CuGeN2

a) Pbca, 44.8 Å³ per formula unit, relative energy 0.0 kcal/mol
   Cu: 4 N at 1.95–2.13 Å
   Cu: 4 N at 1.98–2.11 Å
   Ge: 4 N at 1.84 Å
   Ge: 4 N at 1.83–1.87 Å
   N: 2 Ge at 1.85 Å, 2 Cu at 1.95–2.09 Å
   N: 2 Ge at 1.83–1.85 Å, 2 Cu at 1.99–2.13 Å
   N: 2 Ge at 1.84–1.87 Å, 2 Cu at 1.95–2.05 Å
   N: 2 Ge at 1.85 Å, 2 Cu at 1.98–2.11 Å
b) P-1, 41.3 Å³ per formula unit, relative energy 7.5 kcal/mol
   Cu: 4 N at 1.95 Å
   Cu: 2 N at 1.88 Å
   Ge: 5 N at 1.89–2.03 Å
   N: 1 Cu at 1.88 Å, 3 Ge at 1.89–1.97 Å
   N: 2 Cu at 1.95 Å, 2 Ge at 1.95–2.03 Å
c) Pna2_1, 44.3 Å³ per formula unit, relative energy 0.2 kcal/mol
   Cu: 4 N at 1.98–2.07 Å
   Ge: 4 N at 1.85–1.86 Å
   N: 2 Ge at 1.85 Å, 2 Cu at 1.99–2.04 Å
   N: 2 Ge at 1.85 Å, 2 Cu at 1.98–2.07 Å


## LCuGe, L = Gd, Tb, Dy and Yb, space group P6_3mc (No. 186) (±0.05 eV/atom)

compound,a (Å),c (Å),volume per formula unit (Å³),energy of formation (eV/atom)
GdCuGe,4.239,7.386,57.5,-0.767
TbCuGe,4.231,7.273,56.4,-0.780
DyCuGe,4.227,7.190,55.6,-0.787
YbCuGe,4.208,7.090,54.4,-0.562


## Polymorphs of Cu5Ge2 (±7 meV/atom)

1) R3m, 93.5 Å³ per formula unit, energy above the lowest 5 meV/atom; a = 4.078 Å, c = 19.477 Å
   Cu (0.000, 0.000, 0.744): 5 Cu at 2.42–2.56 Å, 6 Ge at 2.76–2.82 Å
   Cu (0.333, 0.667, 0.929): 7 Cu at 2.40–2.59 Å, 6 Ge at 2.77–3.11 Å
   Cu (0.000, 0.000, 0.875): 4 Ge at 2.52–2.55 Å, 10 Cu at 2.54–2.81 Å
   Cu (0.333, 0.667, 0.796): 4 Ge at 2.42 Å, 7 Cu at 2.56–2.81 Å
   Cu (0.667, 0.333, 0.954): 7 Cu at 2.40–2.81 Å, 4 Ge at 2.51–2.55 Å
   Ge (0.333, 0.667, 0.671): 11 Cu at 2.44–2.77 Å
   Ge (0.667, 0.333, 0.824): 13 Cu at 2.42–3.11 Å

2) R-3m, 94.5 Å³ per formula unit, energy above the lowest 0 meV/atom; a = 4.072 Å, c = 19.739 Å
   Cu (0.333, 0.667, 0.286): 4 Ge at 2.45–2.58 Å, 9 Cu at 2.53–3.01 Å
   Cu (0.000, 0.000, 0.128): 4 Ge at 2.42–2.51 Å, 7 Cu at 2.52–2.83 Å
   Cu (0.667, 0.333, 0.333): 8 Cu at 2.52 Å, 6 Ge at 2.87 Å
   Ge (0.000, 0.000, 0.250): 11 Cu at 2.42–2.87 Å